## Reactions of solids, 0 K (computed)

2 ZnI2 + ZrTe2 ⟶ 2 ZnTe + ZrI4
Formation energies (kcal/mol): ZnI2 -52; ZrTe2 -71; ZnTe -28; ZrI4 -119.
ΔE = 2×(-28) + 1×(-119) − 2×(-52) − 1×(-71) = 0 ± 6 kcal/mol

4 YI3 + 3 HfF4 ⟶ 4 YF3 + 3 HfI4
Formation energies (kcal/mol): YI3 -150.91; HfF4 -463.94; YF3 -414.50; HfI4 -118.61.
ΔE = 4×(-414.50) + 3×(-118.61) − 4×(-150.91) − 3×(-463.94) ≈ -18 ± 5 kcal/mol

3 BeS + Zn3N2 ⟶ Be3N2 + 3 ZnS
Formation energies (kcal/mol): BeS -61.6; Zn3N2 -5.5; Be3N2 -143.6; ZnS -48.3.
ΔE = 1×(-143.6) + 3×(-48.3) − 3×(-61.6) − 1×(-5.5) ≈ -98 ± 9 kcal/mol

4 YI3 + 3 HfCl4 ⟶ 4 YCl3 + 3 HfI4
Formation energies (kcal/mol): YI3 -150.9; HfCl4 -239.8; YCl3 -243.3; HfI4 -118.6.
ΔE = 4×(-243.3) + 3×(-118.6) − 4×(-150.9) − 3×(-239.8) ≈ -6 ± 5 kcal/mol

3 RbCl + AlF3 ⟶ 3 RbF + AlCl3
Formation energies (kcal/mol): RbCl -104; AlF3 -362; RbF -133; AlCl3 -170.
ΔE = 3×(-133) + 1×(-170) − 3×(-104) − 1×(-362) = 105 ± 1.7 kcal/mol

Al2S3 + 2 ScF3 ⟶ 2 AlF3 + Sc2S3
Formation energies (kcal/mol): Al2S3 -152.5; ScF3 -395.0; AlF3 -362.1; Sc2S3 -255.4.
ΔE = 2×(-362.1) + 1×(-255.4) − 1×(-152.5) − 2×(-395.0) ≈ -37 ± 7 kcal/mol

4 NdI3 + Hf3N4 ⟶ 4 NdN + 3 HfI4
Formation energies (kcal/mol): NdI3 -141.9; Hf3N4 -284.7; NdN -72.8; HfI4 -118.6.
ΔE = 4×(-72.8) + 3×(-118.6) − 4×(-141.9) − 1×(-284.7) ≈ 205 ± 18 kcal/mol

3 BeI2 + 2 ScF3 ⟶ 3 BeF2 + 2 ScI3
Formation energies (kcal/mol): BeI2 -50; ScF3 -395; BeF2 -247; ScI3 -120.
ΔE = 3×(-247) + 2×(-120) − 3×(-50) − 2×(-395) = -41 ± 3 kcal/mol

3 BeBr2 + Lu2O3 ⟶ 3 BeO + 2 LuBr3
Formation energies (kcal/mol): BeBr2 -85; Lu2O3 -458; BeO -146; LuBr3 -184.
ΔE = 3×(-146) + 2×(-184) − 3×(-85) − 1×(-458) = -93 ± 5 kcal/mol

6 LiBr + Cd3N2 ⟶ 2 Li3N + 3 CdBr2
Formation energies (kcal/mol): LiBr -82.4; Cd3N2 54.6; Li3N -40.1; CdBr2 -73.0.
ΔE = 2×(-40.1) + 3×(-73.0) − 6×(-82.4) − 1×(54.6) ≈ 141 ± 13 kcal/mol


Ag3N + GdCl3 = 3 AgCl + GdN   -0.24 ± 0.3 eV
K2Se + SrBr2 = 2 KBr + SrSe   -1.58 ± 0.18 eV
Sr3N2 + Gd2Se3 = 3 SrSe + 2 GdN   -7.49 ± 0.3 eV
2 Lu2Se3 + 3 ZrF4 = 4 LuF3 + 3 ZrSe2   -2.61 ± 0.8 eV
2 K3N + Al2S3 = 3 K2S + 2 AlN   -15.04 ± 0.4 eV
3 CdS + 2 AlBr3 = 3 CdBr2 + Al2S3   -0.99 ± 0.3 eV
2 NaI + Rb2Se = Na2Se + 2 RbI   -0.96 ± 0.2 eV
Li2O + 2 CsBr = 2 LiBr + Cs2O   3.86 ± 0.12 eV


Na2Se + SrCl2 = 2 NaCl + SrSe
Formation energies (kcal/mol): Na2Se -87.7; SrCl2 -200.2; NaCl -98.7; SrSe -109.8.
ΔE = 2×(-98.7) + 1×(-109.8) − 1×(-87.7) − 1×(-200.2) ≈ -19 ± 4 kcal/mol

Rb2S + CdF2 = 2 RbF + CdS
Formation energies (kcal/mol): Rb2S -83.8; CdF2 -168.6; RbF -133.3; CdS -36.9.
ΔE = 2×(-133.3) + 1×(-36.9) − 1×(-83.8) − 1×(-168.6) ≈ -51 ± 3 kcal/mol

2 KI + BaCl2 = 2 KCl + BaI2
Formation energies (kcal/mol): KI -78.6; BaCl2 -206.8; KCl -104.4; BaI2 -145.8.
ΔE = 2×(-104.4) + 1×(-145.8) − 2×(-78.6) − 1×(-206.8) ≈ 9 ± 1.2 kcal/mol

3 Li2S + Al2O3 = 3 Li2O + Al2S3
Formation energies (kcal/mol): Li2S -106.9; Al2O3 -402.7; Li2O -143.6; Al2S3 -152.5.
ΔE = 3×(-143.6) + 1×(-152.5) − 3×(-106.9) − 1×(-402.7) ≈ 140 ± 7 kcal/mol

Cs2O + BaS = Cs2S + BaO
Formation energies (kcal/mol): Cs2O -81; BaS -113; Cs2S -86; BaO -132.
ΔE = 1×(-86) + 1×(-132) − 1×(-81) − 1×(-113) = -24 ± 3 kcal/mol

4 LiCl + ZrTe2 = 2 Li2Te + ZrCl4
Formation energies (kcal/mol): LiCl -98; ZrTe2 -71; Li2Te -83; ZrCl4 -236.
ΔE = 2×(-83) + 1×(-236) − 4×(-98) − 1×(-71) = 61 ± 8 kcal/mol


2 BaF2 + HfTe2 = 2 BaTe + HfF4   -0.39 ± 0.3 eV
4 YN + 3 HfCl4 = 4 YCl3 + Hf3N4   -7.93 ± 0.8 eV
2 Na3N + 3 BeI2 = 6 NaI + Be3N2   -19.36 ± 0.6 eV


3 ZnSe + Al2Te3 = 3 ZnTe + Al2Se3   -13 ± 8 kcal/mol
3 SrS + 2 ScCl3 = 3 SrCl2 + Sc2S3   -57 ± 7 kcal/mol


BaSe + ZnF2 = BaF2 + ZnSe
Formation energies (kJ/mol): BaSe -462; ZnF2 -773; BaF2 -1214; ZnSe -178.
ΔE = 1×(-1214) + 1×(-178) − 1×(-462) − 1×(-773) = -157 ± 14 kJ/mol

3 K2O + 2 LaCl3 = 6 KCl + La2O3
Formation energies (kJ/mol): K2O -350; LaCl3 -1076; KCl -437; La2O3 -1792.
ΔE = 6×(-437) + 1×(-1792) − 3×(-350) − 2×(-1076) = -1212 ± 30 kJ/mol

3 SrO + 2 ScI3 = 3 SrI2 + Sc2O3
Formation energies (kJ/mol): SrO -593.2; ScI3 -501.3; SrI2 -567.8; Sc2O3 -1922.5.
ΔE = 3×(-567.8) + 1×(-1922.5) − 3×(-593.2) − 2×(-501.3) ≈ -844 ± 20 kJ/mol

3 ZnS + Y2Se3 = 3 ZnSe + Y2S3
Formation energies (kJ/mol): ZnS -201.9; Y2Se3 -1059.7; ZnSe -178.1; Y2S3 -1175.5.
ΔE = 3×(-178.1) + 1×(-1175.5) − 3×(-201.9) − 1×(-1059.7) ≈ -44 ± 30 kJ/mol

2 ZnS + HfTe2 = 2 ZnTe + HfS2
Formation energies (kJ/mol): ZnS -201.9; HfTe2 -286.6; ZnTe -117.2; HfS2 -515.1.
ΔE = 2×(-117.2) + 1×(-515.1) − 2×(-201.9) − 1×(-286.6) ≈ -59 ± 20 kJ/mol

3 LiBr + AlN = Li3N + AlBr3
Formation energies (kJ/mol): LiBr -344.7; AlN -314.6; Li3N -167.8; AlBr3 -497.3.
ΔE = 1×(-167.8) + 1×(-497.3) − 3×(-344.7) − 1×(-314.6) ≈ 684 ± 30 kJ/mol